Crystal structures (computed, from a machine-learned potential, ±0.05 eV/atom)

### TaF5
Space group P-1 (No. 2), 12 atoms in the conventional cell
Cell: a = 4.917 Å, b = 5.402 Å, c = 7.558 Å, α = 107.63 °, β = 91.15 °, γ = 115.51 °
Ta ×2 at 0.8880 0.7716 0.2722
F ×2 at 0.2221 0.1674 0.4591
F ×2 at 0.0704 0.8053 0.0662
F ×2 at 0.5436 0.4219 0.1687
F ×2 at 0.8757 0.3773 0.6461
F ×2 at 0.6948 0.9957 0.2565
Volume 85.0 Å³ per formula unit, formation energy -3.296 eV/atom

---

### Li2V6O15
Space group Cm (No. 8), 46 atoms in the conventional cell
Cell: a = 15.186 Å, b = 3.624 Å, c = 10.059 Å, β = 107.05 °
Li ×2 at 0.0527 0.5000 0.3323
Li ×2 at 0.4437 0.0000 0.6696
V ×2 at 0.1213 0.0000 0.1264
V ×2 at 0.3900 0.5000 0.8878
V ×2 at 0.3331 0.0000 0.0913
V ×2 at 0.1633 0.5000 0.9058
V ×2 at 0.2881 0.0000 0.4077
V ×2 at 0.2153 0.5000 0.5964
O ×2 at 0.4973 0.5000 0.9954
O ×2 at 0.3118 0.5000 0.0454
O ×2 at 0.1868 0.0000 0.9498
O ×2 at 0.1306 0.5000 0.0789
O ×2 at 0.3640 0.0000 0.9147
O ×2 at 0.4325 0.0000 0.2054
O ×2 at 0.0650 0.5000 0.7895
O ×2 at 0.2597 0.0000 0.2219
O ×2 at 0.2376 0.5000 0.7762
O ×2 at 0.0982 0.0000 0.2762
O ×2 at 0.4012 0.5000 0.7286
O ×2 at 0.2494 0.0000 0.5775
O ×2 at 0.2551 0.5000 0.4238
O ×2 at 0.3983 0.0000 0.4647
O ×2 at 0.1053 0.5000 0.5346
Volume 264.6 Å³ per formula unit, formation energy -2.427 eV/atom

---

### LiAg2Sc2O4
Space group P3m1 (No. 156), 9 atoms in the conventional cell
Cell: a = 3.136 Å, c = 14.164 Å
Li ×1 at 0.6667 0.3333 0.3722
Sc ×1 at 0.0000 0.0000 0.9781
Sc ×1 at 0.0000 0.0000 0.5389
Ag ×1 at 0.6667 0.3333 0.7569
Ag ×1 at 0.3333 0.6667 0.2062
O ×1 at 0.3333 0.6667 0.4557
O ×1 at 0.6667 0.3333 0.9001
O ×1 at 0.3333 0.6667 0.0484
O ×1 at 0.6667 0.3333 0.6081
Volume 120.7 Å³ per formula unit, formation energy -2.430 eV/atom

---

### BaSrEuBiO6
Space group P222 (No. 16), 40 atoms in the conventional cell
Cell: a = 8.494 Å, b = 8.547 Å, c = 8.548 Å
Ba ×1 at 0.5000 0.5000 0.0000
Ba ×1 at 0.0000 0.0000 0.5000
Ba ×1 at 0.0000 0.5000 0.0000
Ba ×1 at 0.5000 0.5000 0.5000
Sr ×1 at 0.0000 0.5000 0.5000
Sr ×1 at 0.5000 0.0000 0.5000
Sr ×1 at 0.0000 0.0000 0.0000
Sr ×1 at 0.5000 0.0000 0.0000
Eu ×4 at 0.2493 0.2480 0.7497
Bi ×4 at 0.7512 0.7534 0.2499
O ×4 at 0.2849 0.5116 0.7377
O ×4 at 0.5113 0.2102 0.7896
O ×4 at 0.2120 0.2631 0.0100
O ×4 at 0.2034 0.9907 0.7706
O ×4 at 0.9889 0.2874 0.7046
O ×4 at 0.2920 0.2207 0.4889
Volume 155.1 Å³ per formula unit, formation energy -2.569 eV/atom

---

### LiCoPO4
Space group P-1 (No. 2), 84 atoms in the conventional cell
Cell: a = 7.341 Å, b = 8.271 Å, c = 14.484 Å, α = 90.63 °, β = 90.82 °, γ = 95.64 °
Li ×2 at 0.6322 0.9329 0.5912
Li ×2 at 0.8479 0.9167 0.2393
Li ×2 at 0.6731 0.9030 0.9179
Li ×2 at 0.1627 0.5937 0.5763
Li ×2 at 0.3127 0.5653 0.2580
Li ×2 at 0.1775 0.5785 0.9090
Co ×2 at 0.9558 0.7504 0.0859
Co ×2 at 0.0514 0.7640 0.4046
Co ×2 at 0.4127 0.7865 0.7481
Co ×2 at 0.9276 0.8098 0.7612
Co ×2 at 0.5505 0.7371 0.0772
Co ×2 at 0.4931 0.7106 0.4264
P ×2 at 0.2419 0.9541 0.5860
P ×2 at 0.2768 0.9146 0.2267
P ×2 at 0.2468 0.8934 0.9252
P ×2 at 0.7805 0.6127 0.5764
P ×2 at 0.7286 0.5790 0.2645
P ×2 at 0.7673 0.5576 0.9113
O ×2 at 0.4228 0.0633 0.6000
O ×2 at 0.9131 0.9718 0.3623
O ×2 at 0.7556 0.9273 0.0445
O ×2 at 0.4112 0.8916 0.1507
O ×2 at 0.2081 0.9302 0.4824
O ×2 at 0.6608 0.9176 0.7256
O ×2 at 0.2057 0.8849 0.8182
O ×2 at 0.0892 0.9404 0.1802
O ×2 at 0.4296 0.8249 0.9434
O ×2 at 0.2494 0.7811 0.2979
O ×2 at 0.1004 0.7838 0.9728
O ×2 at 0.2737 0.7908 0.6309
O ×2 at 0.7591 0.7159 0.1921
O ×2 at 0.7776 0.7227 0.8640
O ×2 at 0.6180 0.7059 0.5489
O ×2 at 0.9505 0.6752 0.5248
O ×2 at 0.5488 0.5892 0.3152
O ×2 at 0.8182 0.6284 0.6809
O ×2 at 0.7431 0.5921 0.0160
O ×2 at 0.8839 0.5914 0.3362
O ×2 at 0.2849 0.5827 0.7888
O ×2 at 0.2626 0.5706 0.4492
O ×2 at 0.3971 0.5502 0.1268
O ×2 at 0.9388 0.4720 0.8920
Volume 72.9 Å³ per formula unit, formation energy -2.266 eV/atom

---

### MoPb3
Space group Pm-3m (No. 221), 4 atoms in the conventional cell
Cell: a = 4.645 Å
Mo ×1 at 0.0000 0.0000 0.0000
Pb ×3 at 0.0000 0.5000 0.5000
Volume 100.2 Å³ per formula unit, formation energy 0.765 eV/atom

---

### LiNiO2
Space group C2/m (No. 12), 32 atoms in the conventional cell
Cell: a = 19.939 Å, b = 2.800 Å, c = 5.153 Å, β = 99.21 °
Li ×4 at 0.8586 0.5000 0.6295
Li ×4 at 0.6106 0.0000 0.8780
Ni ×4 at 0.7521 0.5000 0.2496
Ni ×2 at 0.5000 0.5000 0.0000
Ni ×2 at 0.0000 0.5000 0.5000
O ×4 at 0.6954 0.5000 0.5673
O ×4 at 0.5517 0.0000 0.1752
O ×4 at 0.8013 0.5000 0.9174
O ×4 at 0.9467 0.0000 0.2716
Volume 35.5 Å³ per formula unit, formation energy -1.498 eV/atom

---

### W25O73
Space group P2/c (No. 13), 196 atoms in the conventional cell
Cell: a = 11.904 Å, b = 3.867 Å, c = 59.217 Å, β = 98.17 °
W ×4 at 0.4364 0.5613 0.6502
W ×4 at 0.2503 0.5586 0.3305
W ×4 at 0.1897 0.4554 0.0682
W ×4 at 0.5028 0.4462 0.9107
W ×4 at 0.7618 0.4421 0.9946
W ×4 at 0.0626 0.4385 0.1901
W ×4 at 0.6880 0.5624 0.7296
W ×4 at 0.8115 0.5610 0.6085
W ×2 at 0.0000 0.4385 0.7500
W ×4 at 0.8775 0.5596 0.3706
W ×4 at 0.3744 0.4381 0.7106
W ×4 at 0.4439 0.5579 0.9731
W ×4 at 0.8778 0.5464 0.0473
O ×4 at 0.9406 0.0136 0.8117
O ×4 at 0.6528 0.5006 0.0967
O ×4 at 0.9021 0.5014 0.1796
O ×4 at 0.2177 0.5020 0.6978
O ×4 at 0.9176 0.5069 0.3427
O ×4 at 0.5009 0.9887 0.9135
O ×4 at 0.3465 0.5024 0.5736
O ×4 at 0.1054 0.5070 0.9871
O ×4 at 0.6866 0.0142 0.7291
O ×4 at 0.4097 0.5061 0.6791
O ×4 at 0.8723 0.0070 0.0446
O ×4 at 0.8114 0.0081 0.9346
O ×4 at 0.0363 0.5032 0.7197
O ×4 at 0.7858 0.4899 0.1374
O ×4 at 0.2083 0.4940 0.5335
O ×4 at 0.2756 0.4979 0.6385
O ×4 at 0.7466 0.0145 0.4955
O ×4 at 0.8288 0.5011 0.5740
O ×4 at 0.5287 0.4987 0.7206
O ×4 at 0.3725 0.9863 0.7093
O ×4 at 0.6632 0.4989 0.7603
O ×4 at 0.0327 0.4967 0.3857
O ×4 at 0.4097 0.4956 0.5083
O ×4 at 0.7465 0.9892 0.6674
O ×4 at 0.4685 0.4958 0.4451
O ×4 at 0.2854 0.4959 0.4710
O ×4 at 0.5424 0.5083 0.3832
O ×4 at 0.8796 0.0124 0.3732
O ×4 at 0.1901 0.9854 0.3940
O ×4 at 0.5676 0.9864 0.3522
O ×4 at 0.0286 0.5008 0.0553
O ×4 at 0.8445 0.4989 0.2385
O ×4 at 0.8386 0.5033 0.9035
O ×4 at 0.5546 0.0133 0.5248
O ×2 at 0.0000 0.0132 0.2500
O ×4 at 0.5911 0.4952 0.1565
O ×4 at 0.7107 0.5030 0.1981
Volume 1349.1 Å³ per formula unit, formation energy -2.193 eV/atom

---

Crystal structures (±0.05 eV per atom)

LiMg30BO31
Space group Pmm2 (No. 25), 63 atoms in the conventional cell
Cell: a = 8.279 Å, b = 8.444 Å, c = 8.396 Å
Li ×1 at 0.0000 0.0000 0.9846; neighbours 3 O at 1.95–2.09 Å
Mg ×1 at 0.0000 0.5000 0.9980; neighbours 6 O at 2.05–2.14 Å
Mg ×1 at 0.5000 0.5000 0.9976; neighbours 6 O at 1.97–2.15 Å
Mg ×1 at 0.0000 0.0000 0.5066; neighbours 5 O at 2.07–2.11 Å
Mg ×1 at 0.5000 0.0000 0.4960; neighbours 6 O at 1.93–2.21 Å
Mg ×1 at 0.0000 0.5000 0.5015; neighbours 6 O at 2.07–2.11 Å
Mg ×1 at 0.5000 0.5000 0.5020; neighbours 6 O at 2.06–2.12 Å
Mg ×4 at 0.2555 0.2528 1.0000; neighbours 6 O at 2.03–2.23 Å
Mg ×4 at 0.2497 0.2497 0.4998; neighbours 6 O at 2.07–2.12 Å
Mg ×2 at 0.2437 0.0000 0.2504; neighbours 5 O at 2.05–2.19 Å
Mg ×2 at 0.2486 0.5000 0.2498; neighbours 6 O at 2.06–2.12 Å
Mg ×2 at 0.2610 0.0000 0.7484; neighbours 6 O at 1.99–2.24 Å
Mg ×2 at 0.2504 0.5000 0.7501; neighbours 6 O at 2.07–2.14 Å
Mg ×2 at 0.0000 0.2507 0.2450; neighbours 5 O at 2.06–2.14 Å
Mg ×2 at 0.5000 0.2608 0.2484; neighbours 6 O at 2.02–2.21 Å
Mg ×2 at 0.0000 0.2461 0.7542; neighbours 6 O at 2.06–2.14 Å
Mg ×2 at 0.5000 0.2433 0.7540; neighbours 6 O at 2.06–2.18 Å
B ×1 at 0.5000 0.0000 0.0588; neighbours 3 O at 1.44 Å
O ×1 at 0.5000 0.0000 0.2325; neighbours 1 B at 1.46 Å, 5 Mg at 2.13–2.21 Å
O ×1 at 0.0000 0.5000 0.2500; neighbours 6 Mg at 2.06–2.12 Å
O ×1 at 0.5000 0.5000 0.2535; neighbours 6 Mg at 2.02–2.15 Å
O ×1 at 0.0000 0.0000 0.7528; neighbours 1 Li at 1.95 Å, 5 Mg at 2.07–2.16 Å
O ×1 at 0.5000 0.0000 0.7258; neighbours 5 Mg at 1.93–2.07 Å
O ×1 at 0.0000 0.5000 0.7497; neighbours 6 Mg at 2.07–2.14 Å
O ×1 at 0.5000 0.5000 0.7471; neighbours 6 Mg at 2.06–2.17 Å
O ×4 at 0.2505 0.2484 0.2482; neighbours 6 Mg at 2.07–2.12 Å
O ×4 at 0.2509 0.2468 0.7519; neighbours 6 Mg at 2.06–2.14 Å
O ×2 at 0.3344 0.0000 0.0047; neighbours 1 B at 1.44 Å, 4 Mg at 2.19–2.24 Å
O ×2 at 0.2472 0.5000 0.9999; neighbours 6 Mg at 2.05–2.10 Å
O ×2 at 0.2498 0.0000 0.4944; neighbours 6 Mg at 2.05–2.13 Å
O ×2 at 0.2495 0.5000 0.5000; neighbours 6 Mg at 2.07–2.11 Å
O ×2 at 0.0000 0.2469 0.9993; neighbours 5 Mg at 2.06–2.14 Å, 1 Li at 2.09 Å
O ×2 at 0.5000 0.2663 0.0040; neighbours 5 Mg at 1.97–2.11 Å
O ×2 at 0.0000 0.2497 0.5005; neighbours 6 Mg at 2.07–2.14 Å
O ×2 at 0.5000 0.2492 0.4940; neighbours 6 Mg at 2.06–2.18 Å
Volume 586.9 Å³ per formula unit, formation energy -187.45 eV per formula unit

Ce4Os
Space group I4_1/amd (No. 141), 20 atoms in the conventional cell, origin choice 2
Cell: a = 8.724 Å, c = 8.173 Å
Ce ×16 at 0.5000 0.5515 0.2106; neighbours 2 Os at 2.72–3.24 Å, 13 Ce at 3.46–4.81 Å
Os ×4 at 0.0000 0.2500 0.3750; neighbours 8 Ce at 2.72–3.24 Å
Volume 155.5 Å³ per formula unit, formation energy -0.25 eV per formula unit
Same arrangement of atoms: Dy4Mn, Tb4Co, Ce4Ni, Dy4Pt